## Crystal structures (calculated, ±0.03 eV/atom)

Ir3Te8
Space group P-1 (No. 2), 33 atoms in the conventional cell
Cell: a = 9.031 Å, b = 9.044 Å, c = 11.090 Å, α = 89.73 °, β = 89.90 °, γ = 60.14 °
Te ×2 at 0.1695 0.6626 0.7941; neighbours 2 Ir at 2.65 Å, 1 Te at 2.84 Å
Te ×2 at 0.5812 0.3446 0.7090; neighbours 1 Ir at 2.65 Å, 1 Te at 2.80 Å
Te ×2 at 0.2604 0.2573 0.6240; neighbours 2 Ir at 2.64–2.66 Å, 1 Te at 2.86 Å
Te ×2 at 0.8360 0.5837 0.7088; neighbours 3 Ir at 2.65 Å, 1 Te at 2.88 Å
Te ×2 at 0.4888 0.7501 0.6226; neighbours 2 Ir at 2.64–2.68 Å, 1 Te at 2.88 Å
Te ×2 at 0.0866 0.0845 0.7074; neighbours 3 Ir at 2.66 Å, 1 Te at 2.86 Å
Te ×2 at 0.8260 0.3340 0.4616; neighbours 2 Ir at 2.65–2.69 Å, 1 Te at 2.84 Å
Te ×2 at 0.2533 0.9925 0.3741; neighbours 3 Ir at 2.65 Å, 1 Te at 2.80 Å
Te ×2 at 0.5031 0.9963 0.1284; neighbours 2 Ir at 2.64–2.69 Å, 1 Te at 2.85 Å
Te ×2 at 0.9083 0.6716 0.0424; neighbours 2 Ir at 2.65–2.67 Å, 1 Te at 2.86 Å
Te ×2 at 0.5890 0.5845 0.9601; neighbours 2 Ir at 2.66 Å, 1 Te at 2.85 Å
Te ×2 at 0.1726 0.9131 0.0440; neighbours 3 Ir at 2.63–2.65 Å, 1 Te at 2.87 Å
Ir ×2 at 0.8358 0.8333 0.8327; neighbours 6 Te at 2.64–2.69 Å
Ir ×1 at 0.0000 0.5000 0.5000; neighbours 6 Te at 2.65–2.69 Å
Ir ×1 at 0.5000 0.0000 0.5000; neighbours 6 Te at 2.64–2.68 Å
Ir ×1 at 0.0000 0.0000 0.5000; neighbours 6 Te at 2.65–2.67 Å
Ir ×2 at 0.6658 0.1672 0.1663; neighbours 6 Te at 2.64–2.67 Å
Ir ×2 at 0.1638 0.6672 0.1659; neighbours 6 Te at 2.63–2.67 Å
Volume 261.8 Å³ per formula unit, formation energy -0.284 eV/atom

---

Ir3Te8
Space group R-3 (No. 148), 33 atoms in the conventional cell
Cell: a = 9.087 Å, c = 11.013 Å
Te ×18 at 0.6691 0.0865 0.4548; neighbours 2 Ir at 2.65–2.67 Å, 1 Te at 2.84 Å
Te ×6 at 0.0000 0.0000 0.6316; neighbours 3 Ir at 2.65 Å, 1 Te at 2.90 Å
Ir ×9 at 0.1667 0.3333 0.3333; neighbours 6 Te at 2.65–2.67 Å
Volume 262.5 Å³ per formula unit, formation energy -0.297 eV/atom

---

IrTe2
Space group Pnma (No. 62), 24 atoms in the conventional cell
Cell: a = 22.520 Å, b = 4.004 Å, c = 6.370 Å
Te ×4 at 0.2399 0.7500 0.6868; neighbours 3 Ir at 2.58–2.61 Å, 1 Te at 2.87 Å
Te ×4 at 0.4910 0.2500 0.2242; neighbours 3 Ir at 2.66–2.70 Å
Te ×4 at 0.1370 0.7500 0.4214; neighbours 3 Ir at 2.60–2.65 Å, 1 Te at 2.87 Å
Te ×4 at 0.1217 0.2500 0.9488; neighbours 3 Ir at 2.64–2.68 Å
Ir ×4 at 0.5759 0.2500 0.9334; neighbours 6 Te at 2.60–2.70 Å
Ir ×4 at 0.3053 0.2500 0.5595; neighbours 6 Te at 2.58–2.68 Å
Volume 71.8 Å³ per formula unit, formation energy -0.326 eV/atom

---

## Crystal structures (±0.05 eV/atom)

### IrTl3
Space group Pm-3n (No. 223), 8 atoms in the conventional cell
Cell: a = 5.516 Å
Tl ×6 at 0.0000 0.5000 0.7500; neighbours 10 Tl at 2.76–3.38 Å, 4 Ir at 3.08 Å
Ir ×2 at 0.5000 0.5000 0.5000; neighbours 12 Tl at 3.08 Å
Volume 83.9 Å³ per formula unit, formation energy 0.475 eV/atom

### IrTl3
Space group Fm-3m (No. 225), 16 atoms in the conventional cell
Cell: a = 7.041 Å
Tl ×8 at 0.7500 0.7500 0.2500; neighbours 10 Tl at 3.05–3.52 Å, 4 Ir at 3.05 Å
Tl ×4 at 0.0000 0.5000 0.0000; neighbours 8 Tl at 3.05 Å, 6 Ir at 3.52 Å
Ir ×4 at 0.5000 0.0000 0.5000; neighbours 14 Tl at 3.05–3.52 Å
Volume 87.3 Å³ per formula unit, formation energy 0.547 eV/atom

### Tm5Ir3
Space group P4/ncc (No. 130), 32 atoms in the conventional cell, origin choice 2
Cell: a = 10.698 Å, c = 6.170 Å
Tm ×16 at 0.8362 0.5403 0.8700; neighbours 5 Ir at 2.85–3.05 Å, 10 Tm at 3.34–3.96 Å
Tm ×4 at 0.7500 0.2500 0.0000; neighbours 4 Ir at 2.80 Å, 10 Tm at 3.08–3.96 Å
Ir ×8 at 0.9045 0.0955 0.7500; neighbours 8 Tm at 2.80–3.05 Å
Ir ×4 at 0.7500 0.7500 0.6167; neighbours 8 Tm at 2.86–2.89 Å, 2 Ir at 3.08 Å
Volume 176.5 Å³ per formula unit, formation energy −0.806 eV/atom